## Relaxed crystal structures (calculated, from a machine-learned potential, ±0.07 eV per atom)

BaThN2
Space group P6_3/mmc (No. 194), 8 atoms in the conventional cell
Cell: a = 3.736 Å, c = 12.811 Å
Ba ×2 at 0.3333 0.6667 0.2500
Th ×2 at 0.0000 0.0000 0.0000
N ×4 at 0.3333 0.6667 0.5985
Volume 77.4 Å³ per formula unit, formation energy -5.37 eV per formula unit

---

RbCuUS3
Space group Cmcm (No. 63), 24 atoms in the conventional cell
Cell: a = 3.984 Å, b = 14.342 Å, c = 10.277 Å
Rb ×4 at 0.0000 0.2578 0.2500
U ×4 at 0.0000 0.0000 0.5000
Cu ×4 at 0.0000 0.4655 0.7500
S ×8 at 0.0000 0.3788 0.5593
S ×4 at 0.0000 0.0590 0.7500
Volume 146.8 Å³ per formula unit, formation energy -9.09 eV per formula unit

---

K2CuPrBr6
Space group Fm-3m (No. 225), 40 atoms in the conventional cell
Cell: a = 10.943 Å
K ×8 at 0.7500 0.7500 0.2500
Pr ×4 at 0.5000 0.0000 0.5000
Cu ×4 at 0.5000 0.0000 0.0000
Br ×24 at 0.2407 0.0000 0.5000
Volume 327.6 Å³ per formula unit, formation energy -16.93 eV per formula unit
Same arrangement of atoms: K2NaBiBr6, NiPb2WO6, Ba2EuSbO6, K2BiAuCl6

---

Mn5Cu3Al31
Space group Cmcm (No. 63), 156 atoms in the conventional cell
Cell: a = 7.652 Å, b = 23.947 Å, c = 12.562 Å
Mn ×8 at 0.5000 0.3595 0.0554
Mn ×8 at 0.8096 0.2125 0.2500
Mn ×4 at 0.0000 0.0401 0.2500
Al ×8 at 0.5000 0.3619 0.8499
Al ×8 at 0.5000 0.2608 0.9363
Al ×8 at 0.5000 0.4588 0.1177
Al ×8 at 0.5000 0.0176 0.9045
Al ×8 at 0.7693 0.4838 0.2500
Al ×8 at 0.3089 0.1042 0.2500
Al ×4 at 0.0000 0.3042 0.2500
Al ×4 at 0.5000 0.2052 0.2500
Al ×4 at 0.5000 0.3651 0.2500
Al ×16 at 0.3141 0.4490 0.9312
Al ×16 at 0.3023 0.1740 0.0659
Al ×16 at 0.3115 0.2834 0.1270
Al ×16 at 0.2991 0.1099 0.8921
Cu ×8 at 0.5000 0.0869 0.0671
Cu ×4 at 0.0000 0.4077 0.2500
Volume 575.5 Å³ per formula unit, formation energy -5.74 eV per formula unit